Crystal structures (calculated, machine-learned potential, ±0.05 eV/atom)

### Sm2Mn2O5
Space group Ima2 (No. 46), 36 atoms in the conventional cell
Cell: a = 15.110 Å, b = 5.759 Å, c = 5.607 Å
Sm ×8 at 0.3875 0.5140 0.0208
Mn ×4 at 0.5000 0.5000 0.5003
Mn ×4 at 0.2500 0.4585 0.5375
O ×8 at 0.0319 0.2628 0.7589
O ×8 at 0.3589 0.6153 0.4162
O ×4 at 0.2500 0.3843 0.9063
Volume 122.0 Å³ per formula unit, formation energy -2.875 eV/atom

---

### LaMnCrO6
Space group Amm2 (No. 38), 18 atoms in the conventional cell
Cell: a = 5.224 Å, b = 5.456 Å, c = 7.388 Å
La ×2 at 0.0000 0.5000 0.2521
Mn ×2 at 0.5000 0.5000 0.0025
Cr ×2 at 0.5000 0.0000 0.0283
O ×8 at 0.7484 0.2480 0.9931
O ×2 at 0.5000 0.5000 0.2423
O ×2 at 0.5000 0.0000 0.2429
Volume 105.3 Å³ per formula unit, formation energy -2.332 eV/atom

---

### Ni20Zn3B6
Space group Fm-3m (No. 225), 116 atoms in the conventional cell
Cell: a = 10.445 Å
Zn ×8 at 0.2500 0.7500 0.7500
Zn ×4 at 0.5000 0.0000 0.5000
Ni ×48 at 0.3308 0.8308 0.5000
Ni ×32 at 0.6169 0.8831 0.1169
B ×24 at 0.0000 0.5000 0.2256
Volume 284.9 Å³ per formula unit, formation energy -0.280 eV/atom
Same arrangement of atoms: Co3Al20B6, Ni20B6Sn3, Mg3Ni20B6, Cr20W3C6

---

### Mn4FeGe3
Space group P-31m (No. 162), 16 atoms in the conventional cell
Cell: a = 7.140 Å, c = 4.950 Å
Mn ×2 at 0.3333 0.6667 0.0000
Mn ×6 at 0.7610 0.7610 0.2472
Fe ×2 at 0.6667 0.3333 0.5000
Ge ×6 at 0.3966 0.3966 0.2563
Volume 109.3 Å³ per formula unit, formation energy -0.178 eV/atom

---

### V2O3F
Space group Amm2 (No. 38), 48 atoms in the conventional cell
Cell: a = 6.318 Å, b = 5.883 Å, c = 13.347 Å
V ×4 at 0.5000 0.2533 0.5027
V ×2 at 0.5000 0.0000 0.7728
V ×2 at 0.5000 0.5000 0.7325
V ×2 at 0.0000 0.0000 0.9991
V ×2 at 0.0000 0.5000 0.9819
V ×4 at 0.0000 0.7605 0.7435
O ×2 at 0.5000 0.5000 0.6018
O ×8 at 0.1994 0.2501 0.9999
O ×8 at 0.3069 0.2518 0.7531
O ×2 at 0.0000 0.0000 0.6509
O ×2 at 0.5000 0.0000 0.9024
O ×2 at 0.0000 0.5000 0.8514
F ×2 at 0.5000 0.0000 0.6036
F ×2 at 0.5000 0.5000 0.9023
F ×2 at 0.0000 0.5000 0.6476
F ×2 at 0.0000 0.0000 0.8497
Volume 62.0 Å³ per formula unit, formation energy -2.634 eV/atom

---

### Na2CuFeC6N6
Space group P1 (No. 1), 16 atoms in the conventional cell
Cell: a = 6.424 Å, b = 6.526 Å, c = 7.072 Å, α = 63.97 °, β = 89.99 °, γ = 61.61 °
Na ×1 at 0.2026 0.5775 0.5733
Na ×1 at 0.7247 0.5853 0.0701
Fe ×1 at 0.5054 0.9884 0.4856
Cu ×1 at 0.9990 0.9955 0.9844
C ×1 at 0.7087 0.8902 0.3117
C ×1 at 0.2371 0.0761 0.2919
C ×1 at 0.2992 0.0825 0.6614
C ×1 at 0.7710 0.9073 0.6780
C ×1 at 0.5756 0.6323 0.6627
C ×1 at 0.4405 0.3431 0.3184
N ×1 at 0.8429 0.8358 0.2054
N ×1 at 0.0742 0.1232 0.1719
N ×1 at 0.1746 0.1269 0.7762
N ×1 at 0.9288 0.8569 0.8056
N ×1 at 0.6140 0.4173 0.7820
N ×1 at 0.4019 0.5617 0.2217
Volume 226.1 Å³ per formula unit, formation energy 0.036 eV/atom


Crystal structures (±5 kJ/mol per atom)

### RhH4P2O9
Space group P1 (No. 1), 32 atoms in the conventional cell
Cell: a = 7.073 Å, b = 7.089 Å, c = 7.575 Å, α = 96.39 °, β = 97.14 °, γ = 111.14 °
P ×1 at 0.0094 0.6931 0.7349; neighbours 4 O at 1.47–1.60 Å
P ×1 at 0.3114 0.9808 0.2480; neighbours 4 O at 1.49–1.58 Å
P ×1 at 0.6873 0.0290 0.7296; neighbours 4 O at 1.48–1.57 Å
P ×1 at 0.9758 0.3108 0.2696; neighbours 4 O at 1.48–1.58 Å
H ×1 at 0.4547 0.1585 0.5157; neighbours 1 O at 0.99 Å
H ×1 at 0.8385 0.5391 0.4694; neighbours 1 O at 1.00 Å
H ×1 at 0.1310 0.4323 0.5534; neighbours 1 O at 1.01 Å
H ×1 at 0.5773 0.8846 0.4485; neighbours 1 O at 1.00 Å
H ×1 at 0.4426 0.4646 0.9355; neighbours 1 O at 0.98 Å
H ×1 at 0.5253 0.6768 0.1970; neighbours 1 O at 0.99 Å
H ×1 at 0.4436 0.2734 0.8041; neighbours 1 O at 1.00 Å
H ×1 at 0.6758 0.5467 0.1987; neighbours 1 O at 0.98 Å
Rh ×1 at 0.1173 0.1344 0.9357; neighbours 5 O at 1.89–2.09 Å, 1 Rh at 2.40 Å
Rh ×1 at 0.8671 0.8778 0.0583; neighbours 5 O at 1.90–2.20 Å, 1 Rh at 2.40 Å
O ×1 at 0.0832 0.9342 0.7339; neighbours 1 P at 1.60 Å, 1 Rh at 1.89 Å
O ×1 at 0.0731 0.8980 0.2551; neighbours 1 P at 1.58 Å, 1 Rh at 1.90 Å
O ×1 at 0.3280 0.0569 0.0640; neighbours 1 P at 1.55 Å, 1 Rh at 1.95 Å
O ×1 at 0.9304 0.6709 0.9182; neighbours 1 P at 1.56 Å, 1 Rh at 1.93 Å
O ×1 at 0.8126 0.5836 0.5905; neighbours 1 H at 1.00 Å, 1 P at 1.55 Å
O ×1 at 0.4210 0.1785 0.3894; neighbours 1 H at 0.99 Å, 1 P at 1.55 Å
O ×1 at 0.1785 0.6239 0.7095; neighbours 1 P at 1.47 Å
O ×1 at 0.3941 0.8192 0.2766; neighbours 1 P at 1.49 Å
O ×1 at 0.9032 0.2013 0.8086; neighbours 1 P at 1.56 Å, 1 Rh at 1.92 Å
O ×1 at 0.8116 0.0883 0.1982; neighbours 1 P at 1.57 Å, 1 Rh at 1.92 Å
O ×1 at 0.1352 0.3368 0.1360; neighbours 1 P at 1.58 Å, 1 Rh at 1.93 Å
O ×1 at 0.6612 0.8709 0.8634; neighbours 1 P at 1.57 Å, 1 Rh at 1.92 Å
O ×1 at 0.5238 0.1137 0.7135; neighbours 1 P at 1.48 Å
O ×1 at 0.8768 0.4630 0.2727; neighbours 1 P at 1.48 Å
O ×1 at 0.7009 0.9241 0.5447; neighbours 1 H at 1.00 Å, 1 P at 1.54 Å
O ×1 at 0.0892 0.3091 0.4560; neighbours 1 H at 1.01 Å, 1 P at 1.54 Å
O ×1 at 0.3562 0.3490 0.8406; neighbours 2 H at 0.98–1.00 Å, 1 Rh at 2.09 Å
O ×1 at 0.6140 0.6265 0.1307; neighbours 2 H at 0.98 Å, 1 Rh at 2.20 Å
Volume 173.2 Å³ per formula unit, formation energy -2275 kJ/mol

### MgMo2W2Te2Se4S2
Space group P1 (No. 1), 13 atoms in the conventional cell
Cell: a = 3.297 Å, b = 3.297 Å, c = 38.095 Å, α = 88.86 °, β = 88.24 °, γ = 60.00 °
Mg ×1 at 0.9767 0.4698 0.4487; neighbours 1 S at 2.73 Å, 1 Te at 3.10 Å
Te ×1 at 0.0362 0.4923 0.2680; neighbours 3 Mo at 2.68 Å, 6 Te at 3.30 Å
Te ×1 at 0.0045 0.4852 0.3672; neighbours 3 Mo at 2.68 Å, 1 Mg at 3.10 Å, 6 Te at 3.30 Å
Mo ×1 at 0.5074 0.1066 0.8943; neighbours 6 Se at 2.52 Å
Mo ×1 at 0.3536 0.8221 0.3177; neighbours 6 Te at 2.68 Å, 6 Mo at 3.30 Å
W ×1 at 0.6074 0.1220 0.5604; neighbours 6 S at 2.43 Å
W ×1 at 0.8929 0.4391 0.7245; neighbours 6 Se at 2.53 Å
Se ×1 at 0.5735 0.1088 0.6809; neighbours 3 W at 2.53 Å
Se ×1 at 0.8269 0.4369 0.9378; neighbours 3 Mo at 2.52 Å
Se ×1 at 0.8546 0.4429 0.8507; neighbours 3 Mo at 2.52 Å
Se ×1 at 0.5457 0.1027 0.7683; neighbours 3 W at 2.53 Å
S ×1 at 0.9281 0.4524 0.6002; neighbours 3 W at 2.43 Å
S ×1 at 0.9535 0.4583 0.5205; neighbours 3 W at 2.43 Å, 1 Mg at 2.73 Å
Volume 358.4 Å³ per formula unit, formation energy -669 kJ/mol

### Cs2NaCoF6
Space group R-3m (No. 166), 60 atoms in the conventional cell
Cell: a = 6.121 Å, c = 29.624 Å
Cs ×6 at 0.6667 0.3333 0.6153; neighbours 12 F at 3.09–3.26 Å
Cs ×6 at 0.6667 0.3333 0.4612; neighbours 12 F at 3.05–3.13 Å
Na ×6 at 0.0000 0.0000 0.4032; neighbours 6 F at 2.25–2.30 Å
Co ×3 at 0.6667 0.3333 0.3333; neighbours 6 F at 1.85 Å
Co ×3 at 0.0000 0.0000 0.5000; neighbours 6 F at 1.85 Å
F ×18 at 0.8106 0.6211 0.3688; neighbours 1 Co at 1.85 Å, 1 Na at 2.25 Å, 4 Cs at 3.11–3.26 Å
F ×18 at 0.1396 0.2793 0.4628; neighbours 1 Co at 1.85 Å, 1 Na at 2.30 Å, 4 Cs at 3.05–3.09 Å
Volume 160.2 Å³ per formula unit, formation energy -2643 kJ/mol

### KZnC2PO6
Space group Pna2_1 (No. 33), 44 atoms in the conventional cell
Cell: a = 10.815 Å, b = 12.241 Å, c = 4.921 Å
K ×4 at 0.3617 0.2623 0.6343; neighbours 8 O at 2.60–3.51 Å
Zn ×4 at 0.0999 0.3906 0.1647; neighbours 4 O at 1.94–1.98 Å
P ×4 at 0.1630 0.5252 0.6711; neighbours 3 O at 1.52 Å, 1 C at 1.85 Å
C ×4 at 0.3235 0.5650 0.5866; neighbours 1 O at 1.21 Å, 1 C at 1.52 Å, 1 P at 1.85 Å
C ×4 at 0.3667 0.6796 0.6626; neighbours 2 O at 1.23–1.28 Å, 1 C at 1.52 Å
O ×4 at 0.1660 0.5201 0.9797; neighbours 1 P at 1.52 Å, 1 Zn at 1.96 Å, 1 K at 3.08 Å
O ×4 at 0.1437 0.4137 0.5435; neighbours 1 P at 1.52 Å, 1 Zn at 1.94 Å, 1 K at 3.03 Å
O ×4 at 0.0766 0.6139 0.5677; neighbours 1 P at 1.52 Å, 1 Zn at 1.97 Å, 2 K at 2.88–3.39 Å
O ×4 at 0.3950 0.4994 0.4901; neighbours 1 C at 1.21 Å, 1 K at 3.01 Å
O ×4 at 0.3138 0.7576 0.5334; neighbours 1 C at 1.28 Å, 1 Zn at 1.98 Å, 2 K at 2.73–3.51 Å
O ×4 at 0.4456 0.6914 0.8394; neighbours 1 C at 1.23 Å, 1 K at 2.60 Å
Volume 162.9 Å³ per formula unit, formation energy -1828 kJ/mol

### Zr6CoGa2
Space group P-62m (No. 189), 9 atoms in the conventional cell
Cell: a = 7.812 Å, c = 3.342 Å
Zr ×3 at 0.2514 0.0000 0.5000; neighbours 2 Co at 2.58 Å, 2 Ga at 2.98 Å, 10 Zr at 3.18–3.40 Å
Zr ×3 at 0.0000 0.5970 0.0000; neighbours 4 Ga at 2.91 Å, 1 Co at 3.15 Å, 12 Zr at 3.18–4.12 Å
Ga ×2 at 0.3333 0.6667 0.5000; neighbours 9 Zr at 2.91–2.98 Å
Co ×1 at 0.0000 0.0000 0.0000; neighbours 9 Zr at 2.58–3.15 Å, 2 Co at 3.34 Å
Volume 176.6 Å³ per formula unit, formation energy -387 kJ/mol

### Ca5AlTi3NbSi5O25
Space group P1 (No. 1), 80 atoms in the conventional cell
Cell: a = 5.406 Å, b = 7.023 Å, c = 24.790 Å, α = 84.71 °, β = 86.19 °, γ = 76.28 °
Ca: neighbours 7 to 8 O at 2.26–3.11 Å
Ti: neighbours 6 O at 1.75–2.03 Å
Nb: neighbours 6 O at 1.87–2.05 Å
Al: neighbours 6 O at 1.82–1.98 Å
Si: neighbours 4 O at 1.61–1.66 Å
O: neighbours 0 to 1 Si at 1.61–1.66 Å, 0 to 1 Al at 1.82–1.98 Å, 1 to 2 Ca at 2.26–3.11 Å, 0 to 1 Nb at 1.87–2.05 Å, 0 to 2 Ti at 1.75–2.03 Å
Volume 454.7 Å³ per formula unit, formation energy -12976 kJ/mol

### KBa3Co6Y2O16
Space group I4 (No. 79), 56 atoms in the conventional cell
Cell: a = 5.466 Å, c = 23.378 Å
K ×2 at 0.0000 0.0000 0.4137; neighbours 12 O at 2.74–3.13 Å
Ba ×2 at 0.5000 0.5000 0.4135; neighbours 12 O at 2.74–3.11 Å
Ba ×2 at 0.0000 0.0000 0.0855; neighbours 12 O at 2.74–3.13 Å
Ba ×2 at 0.5000 0.5000 0.0830; neighbours 12 O at 2.74–3.18 Å
Y ×2 at 0.5000 0.5000 0.2503; neighbours 8 O at 2.36–2.39 Å
Y ×2 at 0.0000 0.0000 0.2522; neighbours 8 O at 2.36–2.40 Å
Co ×4 at 0.5000 0.0000 0.3332; neighbours 5 O at 1.75–2.01 Å
Co ×4 at 0.5000 0.0000 0.1688; neighbours 5 O at 1.77–2.00 Å
Co ×4 at 0.0000 0.5000 0.4968; neighbours 6 O at 1.80–2.25 Å
O ×4 at 0.5000 0.0000 0.4082; neighbours 2 Co at 1.75–2.07 Å, 2 Ba at 2.74 Å, 2 K at 2.74 Å
O ×4 at 0.5000 0.0000 0.0931; neighbours 2 Co at 1.77–2.25 Å, 4 Ba at 2.74 Å
O ×8 at 0.2517 0.2519 0.3090; neighbours 2 Co at 2.01 Å, 2 Y at 2.36 Å, 1 Ba at 3.11 Å, 1 K at 3.13 Å
O ×8 at 0.2494 0.2496 0.1908; neighbours 2 Co at 2.00 Å, 2 Y at 2.39–2.40 Å, 2 Ba at 3.13–3.18 Å
O ×8 at 0.2649 0.2307 0.0006; neighbours 2 Co at 1.80–2.07 Å, 3 Ba at 2.74–2.80 Å, 1 K at 2.82 Å
Volume 349.3 Å³ per formula unit, formation energy -5765 kJ/mol

### TmN
Space group Fm-3m (No. 225), 8 atoms in the conventional cell
Cell: a = 4.785 Å
Tm ×4 at 0.5000 0.5000 0.0000; neighbours 6 N at 2.39 Å
N ×4 at 0.5000 0.0000 0.0000; neighbours 6 Tm at 2.39 Å
Volume 27.4 Å³ per formula unit, formation energy -379 kJ/mol